## Crystal structure (calculated, from a machine-learned potential, ±0.7 kcal/mol per atom)

SrNdZrTiO6
Space group F-43m (No. 216), 40 atoms in the conventional cell
Cell: a = 8.008 Å
Sr ×4 at 0.7500 0.7500 0.7500; neighbours 12 O at 2.83 Å
Nd ×4 at 0.7500 0.7500 0.2500; neighbours 12 O at 2.83 Å
Zr ×4 at 0.5000 0.0000 0.5000; neighbours 6 O at 2.05 Å
Ti ×4 at 0.5000 0.5000 0.5000; neighbours 6 O at 1.95 Å
O ×24 at 0.7435 0.5000 0.5000; neighbours 1 Ti at 1.95 Å, 1 Zr at 2.05 Å, 2 Sr at 2.83 Å, 2 Nd at 2.83 Å
Volume 128.4 Å³ per formula unit, formation energy -796 kcal/mol
Same arrangement of atoms: BaCaGdNbO6, BaCaSmSbO6, BaCaDySbO6, KCaCeSbO6

## Crystal structures (±0.04 eV per atom)

### Sr2NdUO6
Space group Fm-3m (No. 225), 40 atoms in the conventional cell
Cell: a = 8.776 Å
Sr ×8 at 0.2500 0.2500 0.7500; neighbours 12 O at 3.10 Å
Nd ×4 at 0.0000 0.0000 0.5000; neighbours 6 O at 2.27 Å
U ×4 at 0.0000 0.0000 0.0000; neighbours 6 O at 2.12 Å
O ×24 at 0.7584 0.0000 0.0000; neighbours 1 U at 2.12 Å, 1 Nd at 2.27 Å, 4 Sr at 3.10 Å
Volume 169.0 Å³ per formula unit, formation energy -33.60 eV per formula unit
Same arrangement of atoms: Rb2NaBiBr6, K2HgSbBr6, MgLa2NbO6, Cs2HgInCl6

---

### SrNdV4O12
Space group P1 (No. 1), 18 atoms in the conventional cell
Cell: a = 5.378 Å, b = 5.471 Å, c = 7.396 Å, α = 89.60 °, β = 89.81 °, γ = 87.39 °
Sr ×1 at 0.0032 0.0118 0.5010; neighbours 12 O at 2.49–2.98 Å
Nd ×1 at 0.5176 0.5225 0.0089; neighbours 12 O at 2.29–3.19 Å
V ×1 at 0.0356 0.5179 0.2685; neighbours 6 O at 1.69–2.32 Å
V ×1 at 0.0011 0.5466 0.7639; neighbours 6 O at 1.67–2.25 Å
V ×1 at 0.5026 0.0502 0.7439; neighbours 6 O at 1.69–2.28 Å
V ×1 at 0.5322 0.0092 0.2396; neighbours 6 O at 1.67–2.21 Å
O ×1 at 0.2253 0.7538 0.2501; neighbours 2 V at 1.69–2.21 Å, 1 Sr at 2.59 Å, 1 Nd at 2.66 Å
O ×1 at 0.7500 0.2170 0.2355; neighbours 2 V at 1.67–2.32 Å, 1 Sr at 2.61 Å, 1 Nd at 2.64 Å
O ×1 at 0.7473 0.2300 0.7627; neighbours 2 V at 1.69–2.25 Å, 1 Sr at 2.63 Å, 1 Nd at 2.69 Å
O ×1 at 0.2288 0.7445 0.7498; neighbours 2 V at 1.67–2.28 Å, 1 Sr at 2.61 Å, 1 Nd at 2.72 Å
O ×1 at 0.7289 0.7105 0.2624; neighbours 2 V at 1.91 Å, 1 Nd at 2.45 Å, 1 Sr at 2.88 Å
O ×1 at 0.2563 0.2734 0.2160; neighbours 2 V at 1.79–2.03 Å, 1 Nd at 2.51 Å, 1 Sr at 2.91 Å
O ×1 at 0.2609 0.2579 0.7796; neighbours 2 V at 1.71–2.06 Å, 1 Nd at 2.67 Å, 1 Sr at 2.87 Å
O ×1 at 0.7367 0.7216 0.7252; neighbours 2 V at 1.70–2.15 Å, 1 Nd at 2.65 Å, 1 Sr at 2.73 Å
O ×1 at 0.9668 0.5121 0.9954; neighbours 2 V at 1.73–2.06 Å, 2 Nd at 2.42–2.97 Å
O ×1 at 0.0191 0.4658 0.4981; neighbours 2 V at 1.72–2.02 Å, 2 Sr at 2.49–2.98 Å
O ×1 at 0.5064 0.9400 0.9910; neighbours 2 V at 1.89–1.92 Å, 2 Nd at 2.29–3.19 Å
O ×1 at 0.4809 0.0148 0.5084; neighbours 2 V at 1.76–2.01 Å, 2 Sr at 2.57–2.81 Å
Volume 217.4 Å³ per formula unit, formation energy -48.49 eV per formula unit

---

### NdTaO4
Space group P2/c (No. 13), 12 atoms in the conventional cell
Cell: a = 5.217 Å, b = 5.561 Å, c = 5.398 Å, β = 96.81 °
Nd ×2 at 0.0000 0.2354 0.2500; neighbours 8 O at 2.36–2.57 Å
Ta ×2 at 0.5000 0.3122 0.7500; neighbours 6 O at 1.87–2.20 Å
O ×4 at 0.7257 0.4384 0.5074; neighbours 2 Ta at 1.99–2.20 Å, 2 Nd at 2.39–2.57 Å
O ×4 at 0.2558 0.9085 0.1088; neighbours 1 Ta at 1.87 Å, 2 Nd at 2.36–2.43 Å
Volume 77.7 Å³ per formula unit, formation energy -21.20 eV per formula unit